Relaxed crystal structures (computed, machine-learned potential, ±3 kJ/mol per atom)

Li4Ni3V3Te2O16
Space group P1 (No. 1), 28 atoms in the conventional cell
Cell: a = 5.753 Å, b = 5.902 Å, c = 10.169 Å, α = 90.66 °, β = 90.19 °, γ = 119.13 °
Li ×1 at 0.3435 0.6864 0.9068; neighbours 4 O at 1.92–2.03 Å
Li ×1 at 0.9930 0.9821 0.9846; neighbours 4 O at 1.87–1.96 Å
Li ×1 at 0.0018 0.0008 0.4953; neighbours 4 O at 1.90–2.02 Å
Li ×1 at 0.6545 0.3215 0.4023; neighbours 4 O at 1.97–2.13 Å
V ×1 at 0.6564 0.8127 0.2259; neighbours 6 O at 1.70–2.14 Å, 1 V at 2.83 Å
V ×1 at 0.1552 0.7920 0.2183; neighbours 6 O at 1.70–2.23 Å, 1 V at 2.83 Å
V ×1 at 0.8217 0.6435 0.7363; neighbours 6 O at 1.74–2.22 Å
Ni ×1 at 0.1662 0.3259 0.2023; neighbours 6 O at 2.02–2.11 Å
Ni ×1 at 0.8307 0.1762 0.7162; neighbours 6 O at 2.00–2.10 Å
Ni ×1 at 0.3445 0.1769 0.7169; neighbours 6 O at 2.00–2.10 Å
Te ×1 at 0.3287 0.6617 0.5191; neighbours 3 O at 1.90–1.92 Å
Te ×1 at 0.6457 0.2889 0.9979; neighbours 3 O at 1.90–1.93 Å
O ×1 at 0.6675 0.8373 0.6041; neighbours 1 Te at 1.90 Å, 1 Li at 2.02 Å, 1 Ni at 2.07 Å, 1 V at 2.22 Å
O ×1 at 0.4740 0.9737 0.3187; neighbours 2 V at 1.90–1.96 Å, 1 Li at 1.97 Å
O ×1 at 0.3284 0.6783 0.1060; neighbours 2 V at 1.84–2.04 Å, 1 Li at 2.03 Å, 1 Ni at 2.08 Å
O ×1 at 0.0056 0.9980 0.3086; neighbours 1 Li at 1.90 Å, 2 V at 1.94–2.02 Å, 1 Ni at 2.02 Å
O ×1 at 0.9884 0.9773 0.8009; neighbours 1 V at 1.83 Å, 1 Li at 1.87 Å, 2 Ni at 2.00 Å
O ×1 at 0.1675 0.8372 0.6048; neighbours 1 Te at 1.90 Å, 1 Li at 2.00 Å, 1 Ni at 2.08 Å, 1 V at 2.21 Å
O ×1 at 0.5192 0.5293 0.3098; neighbours 1 V at 1.70 Å, 1 Li at 1.99 Å, 1 Ni at 2.08 Å
O ×1 at 0.0070 0.5227 0.3132; neighbours 1 V at 1.70 Å, 1 Li at 2.01 Å, 1 Ni at 2.11 Å
O ×1 at 0.8697 0.7162 0.1122; neighbours 2 V at 1.82–1.96 Å, 1 Li at 1.90 Å
O ×1 at 0.1645 0.3308 0.6029; neighbours 1 Te at 1.92 Å, 1 Li at 2.01 Å, 2 Ni at 2.04 Å
O ×1 at 0.9898 0.5214 0.8282; neighbours 1 V at 1.74 Å, 1 Li at 1.94 Å, 1 Ni at 2.10 Å
O ×1 at 0.5333 0.5206 0.8302; neighbours 1 V at 1.74 Å, 1 Li at 1.95 Å, 1 Ni at 2.10 Å
O ×1 at 0.6894 0.3821 0.6103; neighbours 1 V at 1.85 Å, 2 Ni at 2.07 Å, 1 Li at 2.13 Å
O ×1 at 0.8162 0.1297 0.0928; neighbours 1 Te at 1.92 Å, 1 Li at 1.96 Å, 1 Ni at 2.08 Å, 1 V at 2.14 Å
O ×1 at 0.5216 0.0422 0.8532; neighbours 1 Li at 1.92 Å, 1 Te at 1.93 Å, 2 Ni at 2.10 Å
O ×1 at 0.3183 0.1392 0.0898; neighbours 1 Te at 1.90 Å, 1 Li at 1.95 Å, 1 Ni at 2.05 Å, 1 V at 2.23 Å
Volume 301.5 Å³ per formula unit, formation energy −5126 kJ/mol

---

Li3Ni3TiO8
Space group C2/c (No. 15), 60 atoms in the conventional cell
Cell: a = 10.209 Å, b = 5.674 Å, c = 10.075 Å, β = 111.33 °
Li ×4 at 0.2500 0.2500 0.5000; neighbours 6 O at 2.08–2.22 Å
Li ×8 at 0.2479 0.9993 0.7482; neighbours 6 O at 2.01–2.17 Å
Ti ×4 at 0.5000 0.7521 0.7500; neighbours 6 O at 1.95–1.97 Å
Ni ×4 at 0.0000 0.2441 0.2500; neighbours 6 O at 1.87–1.89 Å
Ni ×4 at 0.0000 0.5000 0.0000; neighbours 6 O at 2.00–2.11 Å
Ni ×4 at 0.0000 0.0000 0.5000; neighbours 6 O at 1.90–2.10 Å
O ×8 at 0.1105 0.2349 0.6251; neighbours 2 Ni at 1.90–2.02 Å, 1 Ti at 1.97 Å, 3 Li at 2.01–2.22 Å
O ×8 at 0.1021 0.7625 0.6291; neighbours 3 Ni at 1.87–2.00 Å, 2 Li at 2.04–2.17 Å
O ×8 at 0.1126 0.4888 0.3606; neighbours 2 Ni at 1.89–2.11 Å, 1 Ti at 1.95 Å, 2 Li at 2.08 Å
O ×8 at 0.6148 0.4931 0.8641; neighbours 2 Ni at 1.88–2.10 Å, 1 Ti at 1.97 Å, 2 Li at 2.08 Å
Volume 135.9 Å³ per formula unit, formation energy −2740 kJ/mol

---

LiNiTiO4
Space group C2/c (No. 15), 28 atoms in the conventional cell
Cell: a = 8.155 Å, b = 7.911 Å, c = 5.910 Å, β = 133.53 °
Li ×4 at 0.5000 0.3687 0.2500; neighbours 4 O at 1.94–1.95 Å
Ti ×4 at 0.2500 0.7500 0.0000; neighbours 6 O at 1.92–1.99 Å
Ni ×4 at 0.5000 0.0000 0.5000; neighbours 6 O at 1.90–2.10 Å
O ×8 at 0.5077 0.2395 0.5358; neighbours 1 Ni at 1.90 Å, 1 Li at 1.94 Å, 2 Ti at 1.96–1.99 Å
O ×8 at 0.7278 0.0086 0.9900; neighbours 2 Ni at 1.90–2.10 Å, 1 Ti at 1.92 Å, 1 Li at 1.95 Å
Volume 69.1 Å³ per formula unit, formation energy −1537 kJ/mol

---

Li3Ni3TiO8
Space group P-1 (No. 2), 15 atoms in the conventional cell
Cell: a = 5.677 Å, b = 5.720 Å, c = 5.781 Å, α = 61.00 °, β = 60.64 °, γ = 89.95 °
Li ×1 at 0.5000 0.5000 0.0000; neighbours 6 O at 2.08–2.22 Å
Li ×1 at 0.0000 0.5000 0.5000; neighbours 6 O at 2.05–2.17 Å
Li ×1 at 0.5000 0.5000 0.5000; neighbours 6 O at 2.02–2.13 Å
Ti ×1 at 0.0000 0.0000 0.0000; neighbours 6 O at 1.96–1.98 Å
Ni ×1 at 0.5000 0.0000 0.0000; neighbours 6 O at 1.87 Å
Ni ×1 at 0.0000 0.0000 0.5000; neighbours 6 O at 2.01–2.07 Å
Ni ×1 at 0.5000 0.0000 0.5000; neighbours 6 O at 1.89–2.15 Å
O ×2 at 0.7487 0.7788 0.4710; neighbours 2 Ni at 1.90–2.03 Å, 1 Ti at 1.98 Å, 3 Li at 2.02–2.22 Å
O ×2 at 0.2918 0.7962 0.4457; neighbours 3 Ni at 1.87–2.01 Å, 2 Li at 2.05–2.17 Å
O ×2 at 0.2526 0.7680 0.0129; neighbours 2 Ni at 1.88–2.15 Å, 1 Ti at 1.96 Å, 2 Li at 2.05–2.08 Å
O ×2 at 0.7446 0.7774 0.9930; neighbours 2 Ni at 1.88–2.07 Å, 1 Ti at 1.96 Å, 2 Li at 2.08–2.13 Å
Volume 136.0 Å³ per formula unit, formation energy −2739 kJ/mol


Crystal structures of LiNi9O13 (±4 kcal/mol)

A) P1, 216.1 Å³ per formula unit, energy above the lowest 0.0 kcal/mol
   Li: 6 O at 2.02–2.29 Å
   Ni: 5 to 6 O at 1.84–2.20 Å
   O: 3 to 6 Ni at 1.84–2.20 Å, 0 to 1 O at 1.44 Å, 0 to 2 Li at 2.02–2.29 Å

B) Cm, 217.8 Å³ per formula unit, energy above the lowest 32.0 kcal/mol
   Li: 4 O at 1.84–2.01 Å
   Ni: 5 to 6 O at 1.81–2.37 Å
   O: 2 to 6 Ni at 1.81–2.37 Å, 0 to 2 Li at 1.84–2.01 Å

C) P1, 215.5 Å³ per formula unit, energy above the lowest 28.4 kcal/mol
   Li: 5 O at 1.87–2.03 Å
   Ni: 5 to 6 O at 1.82–2.27 Å
   O: 3 to 5 Ni at 1.82–2.27 Å, 0 to 2 Li at 1.87–2.03 Å


Crystal structures of Li6NiO4 (±7 kJ/mol)

A) Cmm2, 96.4 Å³ per formula unit, relative energy 0.4 kJ/mol; a = 12.907 Å, b = 13.064 Å, c = 4.572 Å
   Li: 4 O at 1.87–2.09 Å
   Ni: 4 O at 1.96–1.98 Å
   O: 6 Li at 1.87–2.09 Å, 1 Ni at 1.96–1.98 Å
B) Pmmn, 96.3 Å³ per formula unit, relative energy 0.0 kJ/mol; a = 6.414 Å, b = 6.571 Å, c = 4.571 Å
   Li: 4 O at 1.88–2.09 Å
   Ni: 4 O at 1.96 Å
   O: 6 Li at 1.88–2.09 Å, 1 Ni at 1.96 Å
C) P2_1/m, 96.4 Å³ per formula unit, relative energy 0.9 kJ/mol; a = 7.943 Å, b = 6.493 Å, c = 7.943 Å, β = 109.7 °
   Li: 4 O at 1.86–2.09 Å
   Ni: 4 O at 1.96 Å
   O: 6 Li at 1.86–2.09 Å, 1 Ni at 1.96 Å


Average Li voltages between lowest structures, 0 K

| composition without Li | step | Li per unit of it | voltage against Li metal (V) | ± (V) |
| --- | --- | --- | --- | --- |
| Ni3P4O14 | Li2Ni3P4O14 to Li5Ni6P8O28 | 2 to 2.5 | 1.45 | 0.3 |
| Ni3SbO8 | Li2Ni3SbO8 to Li4Ni3SbO8 | 2 to 4 | 3.41 | 0.13 |
| Ni3SnO8 | Li2Ni3SnO8 to Li4Ni3SnO8 | 2 to 4 | 3.35 | 0.13 |
| Ni3TiO8 | Li2Ni3TiO8 to Li4Ni3TiO8 | 2 to 4 | 3.54 | 0.13 |


Average Li voltages between lowest structures, 0 K (±0.13 V)

| composition without Li | step | Li per unit of it | voltage against Li metal (V) |
| --- | --- | --- | --- |
| NiO2 | LiNi3O6 to LiNi2O4 | 0.33 to 0.5 | 4.88 |
| NiO2 | LiNi2O4 to LiNiO2 | 0.5 to 1 | 3.32 |
| NiO2 | LiNiO2 to Li2NiO2 | 1 to 2 | 2.64 |
| NiP4O12 | LiNiP4O12 to Li2NiP4O12 | 1 to 2 | 5.50 |
| NiSnO4 | LiNiSnO4 to Li2NiSnO4 | 1 to 2 | 3.51 |


Crystal structures of Li2NiO3 (±4 kJ/mol)

a) C2/c, 47.1 Å³ per formula unit, relative energy 0.1 kJ/mol; a = 4.832 Å, b = 8.375 Å, c = 9.447 Å, β = 99.9 °
   Li (0.744, 0.582, 0.500): 6 O at 1.99–2.12 Å
   Li (0.250, 0.750, 0.500): 6 O at 1.97–2.11 Å
   Li (0.500, 0.584, 0.750): 6 O at 2.01 Å
   Ni (0.000, 0.751, 0.750): 6 O at 1.87 Å
   Ni (0.500, 0.917, 0.750): 6 O at 1.87 Å
   O (0.359, 0.594, 0.363): 2 Ni at 1.88 Å, 4 Li at 1.97–2.08 Å
   O (0.141, 0.738, 0.138): 2 Ni at 1.87 Å, 4 Li at 1.99–2.11 Å
   O (0.106, 0.584, 0.639): 2 Ni at 1.87 Å, 4 Li at 1.99–2.12 Å

b) C2/m, 47.1 Å³ per formula unit, relative energy 0.0 kJ/mol; a = 4.837 Å, b = 8.367 Å, c = 4.931 Å, β = 109.3 °
   Li (0.500, 0.163, 0.500): 6 O at 1.99–2.12 Å
   Li (0.000, 0.000, 0.500): 6 O at 1.97–2.11 Å
   Li (0.500, 0.000, 0.000): 6 O at 2.01 Å
   Ni (0.500, 0.333, 0.000): 6 O at 1.87 Å
   O (0.753, 0.178, 0.223): 2 Ni at 1.87 Å, 4 Li at 1.99–2.12 Å
   O (0.781, 0.000, 0.774): 2 Ni at 1.88 Å, 4 Li at 1.97–2.07 Å


Relaxed crystal structures (±5 kJ/mol per atom)

### LiNiS2
Space group P-3m1 (No. 164), 4 atoms in the conventional cell
Cell: a = 3.400 Å, c = 5.783 Å
Li ×1 at 0.0000 0.0000 0.5000; neighbours 6 S at 2.56 Å
Ni ×1 at 0.0000 0.0000 0.0000; neighbours 6 S at 2.33 Å
S ×2 at 0.6667 0.3333 0.7842; neighbours 3 Ni at 2.33 Å, 3 Li at 2.56 Å
Volume 57.9 Å³ per formula unit, formation energy -296 kJ/mol

---

### LiNi2Sb
Space group Fm-3m (No. 225), 16 atoms in the conventional cell
Cell: a = 5.941 Å
Li ×4 at 0.5000 0.5000 0.0000; neighbours 8 Ni at 2.57 Å, 6 Sb at 2.97 Å
Ni ×8 at 0.7500 0.7500 0.7500; neighbours 4 Sb at 2.57 Å, 4 Li at 2.57 Å, 6 Ni at 2.97 Å
Sb ×4 at 0.0000 0.0000 0.5000; neighbours 8 Ni at 2.57 Å, 6 Li at 2.97 Å
Volume 52.4 Å³ per formula unit, formation energy -140 kJ/mol


Crystal structures of Li5Ni4O8 (±11 kJ/mol)

1) Cmc2_1, 138.0 Å³ per formula unit, relative energy 34.6 kJ/mol; a = 5.568 Å, b = 10.445 Å, c = 9.495 Å
   Li: 4 to 6 O at 1.80–2.27 Å
   Ni: 5 to 6 O at 1.90–2.15 Å
   O: 3 to 4 Li at 1.80–2.27 Å, 2 to 3 Ni at 1.90–2.15 Å

2) P2_1, 137.6 Å³ per formula unit, relative energy 0.0 kJ/mol; a = 8.277 Å, b = 8.021 Å, c = 8.288 Å, β = 90.0 °
   Li: 4 to 6 O at 1.84–2.48 Å
   Ni: 6 O at 1.88–2.16 Å
   O: 3 Ni at 1.88–2.16 Å, 3 to 4 Li at 1.84–2.48 Å


Crystal structures of Li3Ni5O10 (±12 kJ/mol)

A) P1, 164.5 Å³ per formula unit, relative energy 5.7 kJ/mol
   Li: 6 O at 1.93–2.40 Å
   Ni: 6 O at 1.84–2.11 Å
   O: 3 Ni at 1.84–2.11 Å, 1 to 3 Li at 1.93–2.40 Å
B) P1, 163.9 Å³ per formula unit, relative energy 0.0 kJ/mol
   Li: 6 O at 1.99–2.21 Å
   Ni: 6 O at 1.85–2.08 Å
   O: 3 Ni at 1.85–2.08 Å, 1 to 2 Li at 1.99–2.21 Å
C) P1, 160.8 Å³ per formula unit, relative energy 62.5 kJ/mol
   Li: 6 O at 1.91–2.28 Å
   Ni: 6 O at 1.84–2.10 Å
   O: 2 to 4 Ni at 1.84–2.10 Å, 0 to 3 Li at 1.91–2.28 Å


Relaxed crystal structure (±5 kJ/mol per atom)

### Mg3Ni
Space group Pmm2 (No. 25), 4 atoms in the conventional cell
Cell: a = 3.071 Å, b = 4.649 Å, c = 4.985 Å
Mg ×1 at 0.5000 0.5000 0.6772
Mg ×1 at 0.5000 0.0000 0.3129
Mg ×1 at 0.0000 0.0000 0.8412
Ni ×1 at 0.0000 0.5000 0.1687
Volume 71.2 Å³ per formula unit, formation energy 26 kJ/mol